Crystal structures (computed, from a machine-learned potential, ±0.03 eV per atom)

La4Ti2Se5O4
Space group Cmc2_1 (No. 36), 120 atoms in the conventional cell
Cell: a = 3.976 Å, b = 32.951 Å, c = 18.526 Å
La ×4 at 0.5000 0.1037 0.4518; neighbours 3 O at 2.40–2.49 Å, 6 Se at 3.03–3.82 Å
La ×4 at 0.0000 0.3973 0.5445; neighbours 3 O at 2.38–2.48 Å, 6 Se at 3.06–3.75 Å
La ×4 at 0.0000 0.0430 0.2484; neighbours 2 O at 2.29 Å, 6 Se at 3.08–3.76 Å
La ×4 at 0.5000 0.2600 0.8611; neighbours 3 O at 2.43–2.46 Å, 7 Se at 3.11–4.08 Å
La ×4 at 0.0000 0.2426 0.1348; neighbours 3 O at 2.43–2.45 Å, 7 Se at 3.07–4.01 Å
La ×4 at 0.5000 0.3159 0.2502; neighbours 4 O at 2.32–2.49 Å, 5 Se at 3.15–3.54 Å
La ×4 at 0.5000 0.4345 0.3783; neighbours 3 O at 2.42–2.49 Å, 6 Se at 3.11–4.03 Å
La ×4 at 0.0000 0.0661 0.6196; neighbours 3 O at 2.42–2.46 Å, 6 Se at 3.10–4.03 Å
Ti ×4 at 0.5000 0.3286 0.4375; neighbours 2 O at 1.91–1.98 Å, 4 Se at 2.65–2.80 Å
Ti ×4 at 0.0000 0.1707 0.5622; neighbours 2 O at 1.92–1.96 Å, 4 Se at 2.63–2.81 Å
Ti ×4 at 0.5000 0.0009 0.4982; neighbours 2 O at 1.92–1.94 Å, 4 Se at 2.70 Å
Ti ×4 at 0.5000 0.1315 0.2561; neighbours 1 O at 1.89 Å, 5 Se at 2.54–2.65 Å
Se ×4 at 0.5000 0.1362 0.8509; neighbours 2 Ti at 2.80 Å, 6 La at 3.11–4.08 Å
Se ×4 at 0.0000 0.3639 0.1498; neighbours 2 Ti at 2.81 Å, 6 La at 3.10–4.01 Å
Se ×4 at 0.5000 0.2083 0.2452; neighbours 1 Ti at 2.54 Å, 5 La at 3.07–3.54 Å
Se ×4 at 0.5000 0.1994 0.4842; neighbours 2 Ti at 2.63 Å, 4 La at 3.21–3.38 Å
Se ×4 at 0.0000 0.3025 0.5196; neighbours 2 Ti at 2.65 Å, 4 La at 3.16–3.59 Å
Se ×4 at 0.0000 0.0281 0.4126; neighbours 2 Ti at 2.70 Å, 5 La at 3.08–4.03 Å
Se ×4 at 0.5000 0.4735 0.5847; neighbours 2 Ti at 2.71 Å, 5 La at 3.08–4.03 Å
Se ×4 at 0.0000 0.4671 0.2489; neighbours 6 La at 3.19–3.30 Å
Se ×4 at 0.0000 0.1421 0.3486; neighbours 2 Ti at 2.65 Å, 4 La at 3.03–3.76 Å
Se ×4 at 0.5000 0.3724 0.6621; neighbours 2 Ti at 2.65 Å, 4 La at 3.06–3.82 Å
O ×4 at 0.5000 0.3840 0.4783; neighbours 1 Ti at 1.98 Å, 3 La at 2.38–2.49 Å
O ×4 at 0.0000 0.1160 0.5212; neighbours 1 Ti at 1.96 Å, 3 La at 2.40–2.46 Å
O ×4 at 0.5000 0.0507 0.9481; neighbours 1 Ti at 1.94 Å, 3 La at 2.42–2.48 Å
O ×4 at 0.0000 0.4484 0.0493; neighbours 1 Ti at 1.92 Å, 3 La at 2.42–2.49 Å
O ×4 at 0.5000 0.2838 0.3719; neighbours 1 Ti at 1.91 Å, 3 La at 2.46–2.49 Å
O ×4 at 0.0000 0.2152 0.6288; neighbours 1 Ti at 1.92 Å, 3 La at 2.43–2.47 Å
O ×4 at 0.0000 0.2794 0.2498; neighbours 4 La at 2.32–2.45 Å
O ×4 at 0.5000 0.0748 0.2716; neighbours 1 Ti at 1.89 Å, 2 La at 2.29 Å
Volume 303.4 Å³ per formula unit, formation energy -41.79 eV per formula unit

---

ZnLa2Se2O2
Space group Cmce (No. 64), 112 atoms in the conventional cell
Cell: a = 22.815 Å, b = 17.717 Å, c = 5.701 Å
La ×8 at 0.2500 0.3195 0.7500; neighbours 4 O at 2.36 Å, 4 Se at 3.31–3.32 Å
La ×8 at 0.0000 0.6798 0.2739; neighbours 4 O at 2.37 Å, 4 Se at 3.27–3.37 Å
La ×16 at 0.1249 0.6809 0.7682; neighbours 4 O at 2.34–2.37 Å, 4 Se at 3.30–3.36 Å
Zn ×8 at 0.5695 0.5000 0.5000; neighbours 4 Se at 2.47–2.49 Å
Zn ×8 at 0.8105 0.5000 0.5000; neighbours 4 Se at 2.48 Å
Se ×8 at 0.7500 0.5840 0.7500; neighbours 2 Zn at 2.48 Å, 4 La at 3.32 Å
Se ×8 at 0.0000 0.9166 0.2837; neighbours 2 Zn at 2.49 Å, 4 La at 3.27–3.37 Å
Se ×16 at 0.6261 0.4161 0.7624; neighbours 2 Zn at 2.47 Å, 4 La at 3.30–3.36 Å
O ×16 at 0.1875 0.7527 0.0087; neighbours 4 La at 2.35–2.37 Å
O ×16 at 0.9374 0.7498 0.0229; neighbours 4 La at 2.34–2.37 Å
Volume 144.0 Å³ per formula unit, formation energy -18.84 eV per formula unit

---

La2Si3O9
Space group C2/m (No. 12), 56 atoms in the conventional cell
Cell: a = 16.535 Å, b = 5.468 Å, c = 7.356 Å, β = 111.58 °
La ×4 at 0.7096 0.5000 0.3297; neighbours 11 O at 2.37–2.87 Å
La ×4 at 0.8866 0.0000 0.2846; neighbours 11 O at 2.44–3.25 Å
Si ×4 at 0.5689 0.0000 0.4278; neighbours 5 O at 1.67–1.80 Å
Si ×4 at 0.0000 0.7627 0.0000; neighbours 6 O at 1.75–1.88 Å, 1 Si at 2.60 Å
Si ×4 at 0.6690 0.0000 0.0443; neighbours 4 O at 1.58–1.64 Å
O ×4 at 0.0000 0.7026 0.5000; neighbours 2 Si at 1.80 Å, 2 La at 2.55 Å
O ×8 at 0.6441 0.7791 0.4896; neighbours 1 Si at 1.67 Å, 3 La at 2.41–2.59 Å
O ×4 at 0.5229 0.5000 0.1710; neighbours 2 Si at 1.75 Å, 2 La at 2.68–2.87 Å
O ×4 at 0.5244 0.0000 0.1759; neighbours 3 Si at 1.72–1.88 Å
O ×4 at 0.7361 0.0000 0.2654; neighbours 1 Si at 1.60 Å, 4 La at 2.44–2.84 Å
O ×4 at 0.7859 0.5000 0.1122; neighbours 1 Si at 1.58 Å, 4 La at 2.37–3.25 Å
O ×8 at 0.6084 0.2464 0.0123; neighbours 2 Si at 1.64–1.76 Å, 2 La at 2.61–2.70 Å
Volume 154.6 Å³ per formula unit, formation energy -48.30 eV per formula unit